## Relaxed crystal structure (calculated, from a machine-learned potential, ±0.7 kcal/mol per atom)

K3V14O28
Space group P1 (No. 1), 90 atoms in the conventional cell
Cell: a = 9.786 Å, b = 9.816 Å, c = 12.578 Å, α = 112.89 °, β = 112.84 °, γ = 90.13 °
K: neighbours 12 O at 2.67–3.36 Å
V: neighbours 6 O at 1.78–2.09 Å
O: neighbours 3 V at 1.78–2.09 Å, 0 to 2 K at 2.67–3.36 Å
Volume 504.5 Å³ per formula unit, formation energy -2595 kcal/mol